## Crystal structures (computed, machine-learned potential, ±0.7 kcal/mol per atom)

### Ba2NdNbO6
Space group Pn-3 (No. 201), 40 atoms in the conventional cell, origin choice 2
Cell: a = 8.540 Å
Ba ×2 at 0.2500 0.2500 0.2500
Ba ×6 at 0.7500 0.7500 0.2500
Nd ×4 at 0.0000 0.0000 0.0000
Nb ×4 at 0.5000 0.5000 0.5000
O ×24 at 0.9810 0.0209 0.2686
Volume 155.7 Å³ per formula unit, formation energy -774 kcal/mol
Same arrangement of atoms: Sr2PrSnO6, Ba2TbHfO6, Sr2PrGeO6, Ba2TbBiO6

---

### BaSrNdNbO6
Space group F-43m (No. 216), 40 atoms in the conventional cell
Cell: a = 8.509 Å
Ba ×4 at 0.0000 0.0000 0.0000
Sr ×4 at 0.0000 0.0000 0.5000
Nd ×4 at 0.7500 0.2500 0.7500
Nb ×4 at 0.7500 0.2500 0.2500
O ×24 at 0.0175 0.2500 0.7500
Volume 154.0 Å³ per formula unit, formation energy -759 kcal/mol
Same arrangement of atoms: NaEuYSbO6, SrNiCeEuO6, BaSrTbSbO6, SmEuCrNbO6

---

### Ba3NiNb2O9
Space group P-3m1 (No. 164), 15 atoms in the conventional cell
Cell: a = 5.732 Å, c = 7.041 Å
Ba ×1 at 0.0000 0.0000 0.0000
Ba ×2 at 0.6667 0.3333 0.6656
Nb ×2 at 0.6667 0.3333 0.1792
Ni ×1 at 0.0000 0.0000 0.5000
O ×3 at 0.5000 0.5000 0.0000
O ×6 at 0.3419 0.1709 0.3262
Volume 200.4 Å³ per formula unit, formation energy -1042 kcal/mol
Same arrangement of atoms: Ba3NiTa2O9, Ba3CoNb2O9, Ba3ZnTa2O9, Sr3MgTa2O9

---

### Ba10NiTi8NbO30
Space group C2/m (No. 12), 100 atoms in the conventional cell
Cell: a = 40.634 Å, b = 5.624 Å, c = 5.634 Å, β = 97.97 °
Ba ×4 at 0.6503 0.5000 0.1555
Ba ×4 at 0.5506 0.0000 0.5528
Ba ×4 at 0.9494 0.0000 0.9458
Ba ×4 at 0.8496 0.5000 0.3442
Ba ×4 at 0.7500 0.0000 0.7515
Ti ×4 at 0.9019 0.0000 0.3852
Ti ×4 at 0.7976 0.5000 0.7799
Ti ×4 at 0.8971 0.5000 0.8812
Ti ×4 at 0.8020 0.0000 0.2848
Nb ×2 at 0.0000 0.5000 0.0000
Ni ×2 at 0.0000 0.0000 0.5000
O ×4 at 0.6516 0.5000 0.6471
O ×4 at 0.5493 0.0000 0.0475
O ×4 at 0.9474 0.0000 0.4503
O ×4 at 0.8506 0.5000 0.8546
O ×4 at 0.7489 0.0000 0.2488
O ×8 at 0.6005 0.7535 0.3417
O ×8 at 0.5000 0.2512 0.7489
O ×8 at 0.8995 0.2481 0.1567
O ×8 at 0.7998 0.7470 0.5585
O ×8 at 0.7002 0.2529 0.9415
Volume 637.5 Å³ per formula unit, formation energy -3792 kcal/mol

---

### Ba2Nb15O32
Space group R-3 (No. 148), 147 atoms in the conventional cell
Cell: a = 7.753 Å, c = 35.344 Å
Ba ×6 at 0.3333 0.6667 0.3047
Nb ×6 at 0.6667 0.3333 0.1941
Nb ×18 at 0.3586 0.4741 0.1999
Nb ×18 at 0.7425 0.1446 0.0669
Nb ×3 at 0.6667 0.3333 0.3333
O ×18 at 0.8863 0.3512 0.3017
O ×18 at 0.0572 0.8225 0.2940
O ×18 at 0.7298 0.1609 0.2297
O ×18 at 0.5662 0.6980 0.2356
O ×18 at 0.9053 0.4017 0.1664
O ×6 at 0.0000 0.0000 0.2383
Volume 613.3 Å³ per formula unit, formation energy -3226 kcal/mol
Same arrangement of atoms: Ba2Ta15O32

---

### BaNb2O6
Space group P2_1/c (No. 14), 18 atoms in the conventional cell
Cell: a = 3.954 Å, b = 6.012 Å, c = 10.388 Å, β = 90.40 °
Ba ×2 at 0.5000 0.0000 0.5000
Nb ×4 at 0.0393 0.5474 0.6499
O ×4 at 0.5037 0.5848 0.6504
O ×4 at 0.9986 0.8850 0.6956
O ×4 at 0.9969 0.8007 0.9629
Volume 123.5 Å³ per formula unit, formation energy -645 kcal/mol

---

### BaNb3O6
Space group R3m (No. 160), 30 atoms in the conventional cell
Cell: a = 12.173 Å, c = 2.860 Å
Ba ×3 at 0.3333 0.6667 0.6376
Nb ×9 at 0.8215 0.1785 0.8097
O ×18 at 0.0065 0.2187 0.9443
Volume 122.3 Å³ per formula unit, formation energy -542 kcal/mol

---

### BaNbO3
Space group Pm-3m (No. 221), 5 atoms in the conventional cell
Cell: a = 4.080 Å
Ba ×1 at 0.0000 0.0000 0.0000
Nb ×1 at 0.5000 0.5000 0.5000
O ×3 at 0.5000 0.0000 0.5000
Volume 67.9 Å³ per formula unit, formation energy -362 kcal/mol
Same arrangement of atoms: EuTiO3, DySnO3, YbNbO3, LiPmO3

## Crystal structure (±3 kJ/mol per atom)

BaNb2O6
Space group P2/c (No. 13), 18 atoms in the conventional cell
Cell: a = 4.012 Å, b = 6.099 Å, c = 10.306 Å, β = 90.08 °
Ba ×2 at 0.5000 0.6833 0.2500; neighbours 14 O at 2.79–3.45 Å
Nb ×4 at 0.0598 0.7863 0.5762; neighbours 6 O at 1.81–2.20 Å
O ×4 at 0.4897 0.7796 0.9204; neighbours 2 Nb at 1.81–2.20 Å, 2 Ba at 3.33–3.45 Å
O ×4 at 0.0026 0.1018 0.8896; neighbours 2 Nb at 1.97–2.05 Å, 2 Ba at 2.79 Å
O ×2 at 0.0000 0.6586 0.7500; neighbours 2 Nb at 1.97 Å, 2 Ba at 2.89 Å
O ×2 at 0.0000 0.5000 0.5000; neighbours 2 Nb at 1.93 Å, 4 Ba at 3.45 Å
Volume 126.1 Å³ per formula unit, formation energy -2677 kJ/mol